# Lowest-energy products of mixtures of solids, 0 K (computed)

PtCl2 + AsCl3: no products of lower energy found

NdI3 + MnI2: no products of lower energy found

BeCl2 + UCl6: no products of lower energy found

SbBr3 + HgBr2: no products of lower energy found

Nd2O3 + Hf: no products of lower energy found

YBr3 + SbBr3: no products of lower energy found

CaCl2 + Os: no products of lower energy found

2 CeI3 + 3 Tm -> 2 Ce + 3 TmI2
Formation energies (kcal/mol): CeI3 -157.0; Tm 0.0; Ce 0.0; TmI2 -111.4.
ΔE = 2×(0.0) + 3×(-111.4) − 2×(-157.0) − 3×(0.0) ≈ -20 ± 5 kcal/mol

4 K2Se + 14 Ga -> K3Ga13 + K5GaSe4
Formation energies (kcal/mol): K2Se -88.6; Ga 0.0; K3Ga13 -65.7; K5GaSe4 -296.8.
ΔE = 1×(-65.7) + 1×(-296.8) − 4×(-88.6) − 14×(0.0) ≈ -8 ± 20 kcal/mol

CeBr3 + DyBr3: no products of lower energy found

Cs2S + Co: no products of lower energy found
3 GeCl4 + 4 Ce -> 3 Ge + 4 CeCl3   -620 ± 9 kcal/mol
MoF6 + NiF2: no products of lower energy found
WTe2 + HgTe: no products of lower energy found

3 HfO2 + 4 Sm -> 3 Hf + 2 Sm2O3   −64 ± 6 kcal/mol
HfS2 + Tl: no products of lower energy found
3 CuSe + Tm2Se3 -> CuSe2 + 2 CuTmSe2   −2 ± 8 kcal/mol

MgCl2 + RuCl3: no products of lower energy found
BF3 + 3 K ⟶ B + 3 KF   -535 ± 13 kJ/mol
Rb2O + Er2O3 ⟶ 2 RbErO2   -125 ± 13 kJ/mol

AsBr3 + CrBr3: no products of lower energy found

Tb2Te3 + K2Te: no products of lower energy found

RuSe2 + 2 Ba → Ru + 2 BaSe
Formation energies (kJ/mol): RuSe2 -162.5; Ba 0.0; Ru 0.0; BaSe -462.1.
ΔE = 1×(0.0) + 2×(-462.1) − 1×(-162.5) − 2×(0.0) ≈ -762 ± 18 kJ/mol

OsBr4 + 2 PBr3 → Os + 2 PBr5
Formation energies (kJ/mol): OsBr4 -59.8; PBr3 -158.1; Os 0.0; PBr5 -191.3.
ΔE = 1×(0.0) + 2×(-191.3) − 1×(-59.8) − 2×(-158.1) ≈ -7 ± 20 kJ/mol

HfTe2 + Er2Te3: no products of lower energy found

CeO2 + B2O3: no products of lower energy found